Bond lengths by coordination number (calculated, machine-learned potential)

bond,neighbours,"average length, median (Å)","average length, middle 80% (Å)",crystals,example
Cu–S,4,2.34,2.27–2.41,586,Cu3TmS3
Ag–S,4,2.58,2.49–2.67,245,Ag2BaS2
Au–S,4,2.35,2.34–2.39,5,Li4AuS4


Polymorphs of MgCu6S6 (±7 meV/atom)

A) P3m1, 226.2 Å³ per formula unit, relative energy 137 meV/atom; a = 3.785 Å, c = 18.233 Å
   Mg: 4 S at 2.33–2.51 Å
   Cu: 3 to 4 S at 2.20–2.50 Å
   S: 0 to 1 S at 2.13 Å, 3 to 5 Cu at 2.20–2.50 Å, 0 to 3 Mg at 2.33–2.51 Å

B) Cm, 214.1 Å³ per formula unit, relative energy 0 meV/atom; a = 6.473 Å, b = 3.747 Å, c = 17.782 Å, β = 96.9 °
   Mg: 6 S at 2.63 Å
   Cu: 3 to 4 S at 2.19–2.36 Å
   S: 3 to 5 Cu at 2.19–2.36 Å, 0 to 3 Mg at 2.63 Å, 0 to 1 S at 2.07 Å


Polymorphs of Li2Cu2S3O12 (±12 kJ/mol)

A) C2/c, 214.3 Å³ per formula unit, relative energy 10.0 kJ/mol; a = 13.156 Å, b = 8.324 Å, c = 9.053 Å, β = 120.1 °
   Li: 5 O at 1.98–2.35 Å
   Cu: 5 O at 1.94–2.13 Å
   S: 4 O at 1.45–1.49 Å
   O: 1 S at 1.45–1.49 Å, 0 to 1 Cu at 1.94–2.13 Å, 0 to 2 Li at 1.98–2.35 Å

B) Pbca, 212.2 Å³ per formula unit, relative energy 0.0 kJ/mol; a = 8.302 Å, b = 8.542 Å, c = 23.940 Å
   Li: 5 O at 1.95–2.30 Å
   Cu: 5 to 6 O at 1.92–2.31 Å
   S: 4 O at 1.45–1.49 Å
   O: 1 S at 1.45–1.49 Å, 0 to 2 Li at 1.95–2.30 Å, 0 to 1 Cu at 1.92–2.31 Å

C) Pbcn, 225.8 Å³ per formula unit, relative energy 23.5 kJ/mol; a = 13.018 Å, b = 8.333 Å, c = 8.327 Å
   Li: 4 O at 1.88–1.98 Å
   Cu: 6 O at 1.95–2.47 Å
   S: 4 O at 1.44–1.49 Å
   O: 1 S at 1.44–1.49 Å, 1 Cu at 1.95–2.47 Å, 0 to 1 Li at 1.88–1.98 Å


Bond lengths by coordination number

bond      neighbours  average length, median (Å)  average length, middle 80% (Å)  crystals  example
Cu(II)–S  4           2.30                        2.26–2.32                       6         Li6CuS4


Coordination of Cu by S alone, 1555 crystal sites

4: share 73%. 3: share 21%. 2: share 3%. other: share 3%.


Polymorphs of Li2Cu4S3 (±1.4 kcal/mol)

a) C2/c, 135.1 Å³ per formula unit, energy above the lowest 16.2 kcal/mol
   Li: 4 S at 2.42–2.66 Å
   Cu: 3 S at 2.26–2.42 Å
   S: 4 Cu at 2.26–2.42 Å, 2 to 4 Li at 2.42–2.66 Å
b) C2/m, 129.2 Å³ per formula unit, energy above the lowest 0.0 kcal/mol
   Li: 4 to 5 S at 2.46–2.82 Å
   Cu: 3 to 4 S at 2.27–2.54 Å
   S: 4 to 6 Cu at 2.27–2.54 Å, 3 Li at 2.46–2.82 Å
c) Pnma, 138.5 Å³ per formula unit, energy above the lowest 2.9 kcal/mol
   Li: 4 to 5 S at 2.35–2.67 Å
   Cu: 2 to 4 S at 2.18–2.51 Å
   S: 4 Cu at 2.18–2.51 Å, 3 Li at 2.35–2.67 Å
d) Pnma, 131.0 Å³ per formula unit, energy above the lowest 12.7 kcal/mol
   Li: 4 to 5 S at 2.36–2.72 Å
   Cu: 3 to 4 S at 2.19–2.51 Å
   S: 4 to 5 Cu at 2.19–2.51 Å, 1 to 4 Li at 2.36–2.72 Å